# Crystal structures (computed, from a machine-learned potential, ±0.7 kcal/mol per atom)

Li5Fe7O3F13
Space group P1 (No. 1), 28 atoms in the conventional cell
Cell: a = 5.151 Å, b = 6.132 Å, c = 10.647 Å, α = 88.54 °, β = 78.35 °, γ = 71.99 °
Li ×1 at 0.5160 0.1984 0.2785; neighbours 4 F at 1.91–2.11 Å, 1 O at 2.13 Å
Li ×1 at 0.8378 0.8373 0.4687; neighbours 1 O at 1.86 Å, 3 F at 1.87–2.19 Å
Li ×1 at 0.1926 0.0266 0.5358; neighbours 4 F at 1.82–1.93 Å
Li ×1 at 0.9958 0.4027 0.6340; neighbours 1 O at 1.91 Å, 5 F at 1.93–2.27 Å
Li ×1 at 0.9835 0.6190 0.8760; neighbours 6 F at 1.94–2.19 Å
Fe ×1 at 0.0237 0.3655 0.1458; neighbours 2 O at 1.98–2.01 Å, 4 F at 2.06–2.25 Å
Fe ×1 at 0.5422 0.4263 0.0158; neighbours 2 O at 1.91–2.07 Å, 4 F at 2.07–2.40 Å
Fe ×1 at 0.9846 0.8802 0.1096; neighbours 2 O at 1.90–2.01 Å, 3 F at 2.16–2.31 Å
Fe ×1 at 0.4405 0.7322 0.2557; neighbours 1 O at 1.98 Å, 5 F at 2.06–2.32 Å
Fe ×1 at 0.5238 0.4679 0.5104; neighbours 1 O at 1.89 Å, 5 F at 2.00–2.27 Å
Fe ×1 at 0.4847 0.7403 0.7479; neighbours 1 O at 1.90 Å, 5 F at 2.01–2.26 Å
Fe ×1 at 0.5315 0.1949 0.7642; neighbours 6 F at 1.96–2.15 Å
O ×1 at 0.2277 0.5878 0.1682; neighbours 4 Fe at 1.98–2.07 Å
O ×1 at 0.7861 0.1945 0.0983; neighbours 3 Fe at 1.90–1.98 Å, 1 Li at 2.13 Å
O ×1 at 0.7052 0.6428 0.5820; neighbours 2 Li at 1.86–1.91 Å, 2 Fe at 1.89 Å
F ×1 at 0.2253 0.7689 0.4451; neighbours 2 Li at 1.82–1.87 Å, 2 Fe at 2.08–2.21 Å
F ×1 at 0.2553 0.0695 0.2171; neighbours 1 Li at 1.97 Å, 2 Fe at 2.06 Å
F ×1 at 0.6938 0.4279 0.3173; neighbours 1 Li at 1.99 Å, 3 Fe at 2.05–2.18 Å
F ×1 at 0.7527 0.6673 0.0596; neighbours 1 Li at 2.05 Å, 4 Fe at 2.16–2.32 Å
F ×1 at 0.7064 0.8888 0.3104; neighbours 2 Li at 1.91–1.92 Å, 2 Fe at 2.07–2.31 Å
F ×1 at 0.2949 0.2787 0.4701; neighbours 3 Li at 1.86–2.11 Å, 1 Fe at 2.00 Å
F ×1 at 0.2553 0.0625 0.6975; neighbours 2 Li at 1.85–2.27 Å, 2 Fe at 2.08 Å
F ×1 at 0.2648 0.3112 0.9418; neighbours 3 Fe at 2.07–2.25 Å, 1 Li at 2.19 Å
F ×1 at 0.2554 0.4960 0.7100; neighbours 2 Li at 1.93–2.02 Å, 3 Fe at 2.10–2.27 Å
F ×1 at 0.7393 0.8942 0.8176; neighbours 1 Li at 1.94 Å, 2 Fe at 1.96–2.09 Å
F ×1 at 0.7914 0.1503 0.5778; neighbours 3 Li at 1.93–2.27 Å, 2 Fe at 2.13–2.21 Å
F ×1 at 0.2522 0.7481 0.9242; neighbours 1 Li at 1.95 Å, 3 Fe at 2.01–2.40 Å
F ×1 at 0.7378 0.4204 0.8203; neighbours 3 Fe at 2.12–2.21 Å, 2 Li at 2.14–2.17 Å
Volume 313.0 Å³ per formula unit, formation energy -1541 kcal/mol

---

LiFe2OF5
Space group P1 (No. 1), 27 atoms in the conventional cell
Cell: a = 4.462 Å, b = 8.446 Å, c = 8.485 Å, α = 60.27 °, β = 89.56 °, γ = 89.46 °
Li ×1 at 0.5091 0.3359 0.3319; neighbours 4 F at 1.99–2.03 Å, 2 O at 2.03–2.05 Å
Li ×1 at 0.9908 0.9992 0.9989; neighbours 6 F at 1.93–1.98 Å
Li ×1 at 0.4891 0.6691 0.6664; neighbours 5 F at 1.96–2.01 Å, 1 O at 2.00 Å
Fe ×1 at 0.0194 0.6370 0.0062; neighbours 1 O at 1.79 Å, 5 F at 1.97–2.07 Å
Fe ×1 at 0.4795 0.3255 0.0053; neighbours 1 O at 1.81 Å, 5 F at 1.95–2.02 Å
Fe ×1 at 0.0207 0.9855 0.3553; neighbours 1 O at 1.80 Å, 5 F at 1.96–2.06 Å
Fe ×1 at 0.4795 0.6909 0.3232; neighbours 1 O at 1.80 Å, 5 F at 1.95–2.04 Å
Fe ×1 at 0.5243 0.0136 0.6785; neighbours 1 O at 1.80 Å, 5 F at 1.95–2.04 Å
Fe ×1 at 0.9774 0.3397 0.6460; neighbours 1 O at 1.81 Å, 5 F at 1.95–2.07 Å
O ×1 at 0.2580 0.4395 0.1002; neighbours 2 Fe at 1.79–1.81 Å, 1 Li at 2.05 Å
O ×1 at 0.7393 0.2207 0.5685; neighbours 2 Fe at 1.80 Å, 1 Li at 2.03 Å
O ×1 at 0.2603 0.7879 0.4337; neighbours 2 Fe at 1.80 Å, 1 Li at 2.00 Å
F ×1 at 0.2354 0.7742 0.1060; neighbours 2 Fe at 1.95–2.00 Å, 1 Li at 1.97 Å
F ×1 at 0.7365 0.5679 0.2147; neighbours 1 Li at 1.99 Å, 2 Fe at 2.01–2.04 Å
F ×1 at 0.2557 0.4556 0.4380; neighbours 2 Fe at 1.97–2.00 Å, 1 Li at 1.99 Å
F ×1 at 0.7384 0.2070 0.2241; neighbours 2 Fe at 1.99–2.06 Å, 1 Li at 2.01 Å
F ×1 at 0.2349 0.1061 0.1154; neighbours 2 Fe at 1.95–2.01 Å, 1 Li at 1.97 Å
F ×1 at 0.7639 0.8934 0.2227; neighbours 1 Li at 1.93 Å, 2 Fe at 1.96–2.02 Å
F ×1 at 0.2589 0.1055 0.4580; neighbours 2 Fe at 1.96–2.02 Å, 1 Li at 2.03 Å
F ×1 at 0.2349 0.1155 0.7797; neighbours 1 Li at 1.95 Å, 2 Fe at 1.96–2.01 Å
F ×1 at 0.7449 0.8921 0.5623; neighbours 2 Fe at 1.96–1.99 Å, 1 Li at 2.00 Å
F ×1 at 0.7425 0.5647 0.5423; neighbours 2 Fe at 1.95–2.00 Å, 1 Li at 2.01 Å
F ×1 at 0.2677 0.7847 0.7830; neighbours 1 Li at 1.96 Å, 2 Fe at 2.01–2.04 Å
F ×1 at 0.7680 0.8751 0.8945; neighbours 2 Fe at 1.95–2.07 Å, 1 Li at 1.96 Å
F ×1 at 0.7444 0.5474 0.8881; neighbours 2 Fe at 1.97–2.02 Å, 1 Li at 2.00 Å
F ×1 at 0.2628 0.4340 0.7720; neighbours 2 Fe at 1.98–2.07 Å, 1 Li at 2.01 Å
F ×1 at 0.7635 0.2320 0.8851; neighbours 1 Li at 1.98 Å, 2 Fe at 2.00 Å
Volume 92.6 Å³ per formula unit, formation energy -526 kcal/mol

---

LiFe5O5F
Space group Pm (No. 6), 12 atoms in the conventional cell
Cell: a = 3.411 Å, b = 13.120 Å, c = 3.476 Å, β = 117.91 °
Li ×1 at 0.3357 0.0000 0.6733; neighbours 3 F at 1.98–2.03 Å, 2 O at 2.12 Å
Fe ×2 at 0.3426 0.6690 0.6647; neighbours 5 O at 1.94–2.23 Å
Fe ×1 at 0.6767 0.5000 0.3247; neighbours 5 O at 1.96–2.20 Å
Fe ×2 at 0.6775 0.8329 0.3255; neighbours 4 O at 1.96–2.17 Å, 1 F at 2.19 Å
O ×1 at 0.3225 0.5000 0.6821; neighbours 5 Fe at 1.96–2.22 Å
O ×2 at 0.3247 0.1612 0.6852; neighbours 4 Fe at 1.96–2.23 Å, 1 Li at 2.12 Å
O ×2 at 0.6539 0.6674 0.3177; neighbours 5 Fe at 1.94–2.20 Å
F ×1 at 0.6665 0.0000 0.3338; neighbours 3 Li at 1.98–2.03 Å, 2 Fe at 2.19 Å
Volume 137.4 Å³ per formula unit, formation energy -445 kcal/mol

---

Li2FeOF3
Space group C2/m (No. 12), 28 atoms in the conventional cell
Cell: a = 10.040 Å, b = 5.876 Å, c = 5.797 Å, β = 124.02 °
Li ×2 at 0.0000 0.5000 0.0000; neighbours 6 F at 1.99–2.05 Å
Li ×2 at 0.5000 0.0000 0.5000; neighbours 4 F at 2.03 Å, 2 O at 2.05 Å
Li ×4 at 0.3771 0.5000 0.0967; neighbours 3 F at 1.91–1.93 Å, 1 O at 1.92 Å
Fe ×4 at 0.2500 0.2500 0.5000; neighbours 2 O at 1.88 Å, 4 F at 1.99–2.07 Å
O ×4 at 0.2550 0.0000 0.3030; neighbours 2 Fe at 1.88 Å, 2 Li at 1.92–2.05 Å
F ×4 at 0.2537 0.0000 0.7545; neighbours 2 Li at 1.93–2.05 Å, 2 Fe at 2.07 Å
F ×8 at 0.9892 0.7368 0.7449; neighbours 3 Li at 1.91–2.03 Å, 1 Fe at 1.99 Å
Volume 70.9 Å³ per formula unit, formation energy -426 kcal/mol

---

# Crystal structures (±3 kJ/mol per atom)

Li7FeO4F2
Space group P1 (No. 1), 28 atoms in the conventional cell
Cell: a = 5.569 Å, b = 5.733 Å, c = 9.246 Å, α = 95.69 °, β = 94.73 °, γ = 114.83 °
Li ×1 at 0.1917 0.2871 0.2009; neighbours 1 F at 1.87 Å, 3 O at 1.90–2.02 Å
Li ×1 at 0.3766 0.8757 0.7793; neighbours 1 F at 1.92 Å, 3 O at 1.93–2.01 Å
Li ×1 at 0.2299 0.7112 0.2916; neighbours 2 O at 1.91–1.99 Å, 3 F at 1.96–2.30 Å
Li ×1 at 0.6610 0.7511 0.1911; neighbours 2 F at 1.82–1.98 Å, 2 O at 1.90–1.97 Å
Li ×1 at 0.6081 0.5743 0.4173; neighbours 2 F at 1.81–1.99 Å, 2 O at 1.92–2.08 Å
Li ×1 at 0.9123 0.4510 0.0715; neighbours 3 O at 1.92–2.06 Å, 1 F at 1.94 Å
Li ×1 at 0.0968 0.1117 0.6947; neighbours 3 O at 1.85–1.94 Å, 1 F at 2.34 Å
Li ×1 at 0.4109 0.9375 0.0828; neighbours 2 F at 1.86–1.95 Å, 2 O at 1.88–2.01 Å
Li ×1 at 0.2849 0.1558 0.4510; neighbours 3 O at 1.88–2.28 Å, 1 F at 1.89 Å
Li ×1 at 0.3771 0.4485 0.9386; neighbours 3 O at 1.85–2.04 Å, 1 F at 2.05 Å
Li ×1 at 0.6043 0.0398 0.5696; neighbours 1 F at 1.86 Å, 3 O at 1.91–1.99 Å
Li ×1 at 0.7753 0.2185 0.3106; neighbours 3 F at 1.91–2.16 Å, 2 O at 2.06–2.18 Å
Li ×1 at 0.5892 0.5753 0.7073; neighbours 4 O at 1.92–2.14 Å
Li ×1 at 0.8647 0.3660 0.7868; neighbours 4 O at 1.88–2.25 Å
Fe ×1 at 0.8681 0.9143 0.9374; neighbours 3 O at 1.82–1.86 Å, 1 F at 2.00 Å
Fe ×1 at 0.0832 0.5559 0.5607; neighbours 4 O at 1.85–1.91 Å
O ×1 at 0.2245 0.4855 0.7379; neighbours 1 Fe at 1.91 Å, 5 Li at 1.93–2.04 Å
O ×1 at 0.8102 0.0733 0.1042; neighbours 1 Fe at 1.83 Å, 5 Li at 1.97–2.06 Å
O ×1 at 0.7114 0.4035 0.5616; neighbours 1 Fe at 1.88 Å, 5 Li at 1.92–2.28 Å
O ×1 at 0.7488 0.5624 0.9130; neighbours 1 Fe at 1.82 Å, 4 Li at 1.88–2.05 Å
O ×1 at 0.2954 0.5870 0.1068; neighbours 6 Li at 1.85–1.92 Å
O ×1 at 0.1946 0.4219 0.4031; neighbours 1 Fe at 1.85 Å, 5 Li at 1.88–2.18 Å
O ×1 at 0.7501 0.9880 0.7609; neighbours 1 Fe at 1.86 Å, 5 Li at 1.93–2.14 Å
O ×1 at 0.2341 0.9183 0.5874; neighbours 4 Li at 1.85–1.96 Å, 1 Fe at 1.87 Å
F ×1 at 0.6711 0.9047 0.3948; neighbours 5 Li at 1.81–2.30 Å
F ×1 at 0.3480 0.0731 0.2593; neighbours 5 Li at 1.86–2.16 Å
F ×1 at 0.2594 0.0555 0.9233; neighbours 4 Li at 1.92–2.34 Å, 1 Fe at 2.00 Å
F ×1 at 0.8184 0.5531 0.2566; neighbours 5 Li at 1.82–2.06 Å
Volume 132.0 Å³ per formula unit, formation energy -3117 kJ/mol

Li2Fe2OF4
Space group Cmc2_1 (No. 36), 36 atoms in the conventional cell
Cell: a = 2.949 Å, b = 9.691 Å, c = 12.387 Å
Li ×4 at 0.0000 0.2284 0.8865; neighbours 1 O at 1.96 Å, 5 F at 2.03–2.14 Å
Li ×4 at 0.0000 0.4965 0.9948; neighbours 6 F at 1.95–2.06 Å
Fe ×4 at 0.0000 0.2416 0.6138; neighbours 1 O at 1.90 Å, 5 F at 2.07–2.15 Å
Fe ×4 at 0.0000 0.0379 0.2631; neighbours 2 O at 1.95 Å, 4 F at 2.18–2.41 Å
O ×4 at 0.0000 0.3317 0.7504; neighbours 3 Fe at 1.90–1.95 Å, 1 Li at 1.96 Å
F ×4 at 0.0000 0.1341 0.0325; neighbours 3 Li at 2.03–2.04 Å, 2 Fe at 2.15 Å
F ×4 at 0.0000 0.1470 0.4642; neighbours 4 Li at 2.06–2.14 Å, 1 Fe at 2.07 Å
F ×4 at 0.0000 0.4150 0.1423; neighbours 1 Li at 1.99 Å, 4 Fe at 2.14–2.41 Å
F ×4 at 0.0000 0.4171 0.3525; neighbours 3 Li at 1.95–2.08 Å, 2 Fe at 2.18 Å
Volume 88.5 Å³ per formula unit, formation energy -2134 kJ/mol

Li2FeO2F
Space group C2/m (No. 12), 24 atoms in the conventional cell
Cell: a = 5.036 Å, b = 8.876 Å, c = 5.015 Å, β = 107.94 °
Li ×2 at 0.5000 0.5000 0.5000; neighbours 2 F at 2.01 Å, 4 O at 2.13 Å
Li ×2 at 0.0000 0.5000 0.0000; neighbours 2 F at 2.06 Å, 4 O at 2.09 Å
Li ×4 at 0.5000 0.8244 0.5000; neighbours 4 O at 2.04–2.12 Å, 2 F at 2.19 Å
Fe ×4 at 0.5000 0.6889 0.0000; neighbours 4 O at 1.92–1.95 Å, 2 F at 2.20 Å
O ×8 at 0.7441 0.6691 0.7657; neighbours 2 Fe at 1.92–1.95 Å, 4 Li at 2.04–2.13 Å
F ×4 at 0.2625 0.5000 0.7564; neighbours 4 Li at 2.01–2.19 Å, 2 Fe at 2.20 Å
Volume 53.3 Å³ per formula unit, formation energy -1311 kJ/mol